Crystal structures of MoP2O7 (calculated, ±6 kJ/mol)

1) P2_1/c, 133.0 Å³ per formula unit, relative energy 0.2 kJ/mol
   Mo: 6 O at 1.95–2.04 Å
   P: 4 O at 1.49–1.59 Å
   O: 1 to 2 P at 1.49–1.59 Å, 0 to 1 Mo at 1.95–2.04 Å

2) P2_1/c, 124.6 Å³ per formula unit, relative energy 26.3 kJ/mol
   Mo: 6 O at 1.96–2.08 Å
   P: 4 O at 1.51–1.60 Å
   O: 1 to 2 P at 1.51–1.60 Å, 0 to 1 Mo at 1.96–2.08 Å

3) P2_1/c, 119.3 Å³ per formula unit, relative energy 95.6 kJ/mol
   Mo: 6 O at 1.92–2.15 Å
   P: 4 O at 1.45–1.60 Å
   O: 1 to 2 P at 1.45–1.60 Å, 0 to 2 Mo at 1.92–2.15 Å

4) P-1, 128.2 Å³ per formula unit, relative energy 94.2 kJ/mol
   Mo: 6 O at 1.94–2.13 Å
   P: 4 O at 1.45–1.60 Å
   O: 1 to 2 P at 1.45–1.60 Å, 0 to 2 Mo at 1.94–2.13 Å

5) P1, 131.6 Å³ per formula unit, relative energy 27.5 kJ/mol
   Mo: 6 O at 1.94–2.08 Å
   P: 4 O at 1.49–1.58 Å
   O: 1 to 2 P at 1.49–1.58 Å, 0 to 1 Mo at 1.94–2.08 Å

6) P2_1/c, 135.1 Å³ per formula unit, relative energy 3.9 kJ/mol
   Mo: 6 O at 1.97–2.06 Å
   P: 4 O at 1.50–1.59 Å
   O: 1 to 2 P at 1.50–1.59 Å, 0 to 1 Mo at 1.97–2.06 Å

7) P2_1, 134.9 Å³ per formula unit, relative energy 0.0 kJ/mol
   Mo: 6 O at 1.97–2.05 Å
   P: 4 O at 1.49–1.60 Å
   O: 1 to 2 P at 1.49–1.60 Å, 0 to 1 Mo at 1.97–2.05 Å

8) C2, 118.2 Å³ per formula unit, relative energy 14.7 kJ/mol
   Mo: 6 O at 1.98–2.04 Å
   P: 4 O at 1.51–1.59 Å
   O: 1 to 2 P at 1.51–1.59 Å, 0 to 1 Mo at 1.98–2.04 Å

---

Relaxed crystal structures (±3 kJ/mol per atom)

### LiMoP4O13
Space group P1 (No. 1), 38 atoms in the conventional cell
Cell: a = 5.082 Å, b = 7.759 Å, c = 13.408 Å, α = 96.53 °, β = 90.30 °, γ = 99.18 °
Li ×1 at 0.5011 0.4998 0.4991
Li ×1 at 0.0426 0.6005 0.9994
Mo ×1 at 0.6034 0.0740 0.7469
Mo ×1 at 0.4052 0.9241 0.2555
P ×1 at 0.6185 0.5597 0.1737
P ×1 at 0.9493 0.0972 0.1444
P ×1 at 0.2964 0.3219 0.2891
P ×1 at 0.1462 0.2500 0.6412
P ×1 at 0.0603 0.8943 0.8530
P ×1 at 0.7112 0.6751 0.7089
P ×1 at 0.8638 0.7516 0.3629
P ×1 at 0.3931 0.4408 0.8300
O ×1 at 0.5550 0.6239 0.8071
O ×1 at 0.3539 0.9752 0.8385
O ×1 at 0.4130 0.1655 0.3206
O ×1 at 0.1088 0.9510 0.1695
O ×1 at 0.8187 0.6076 0.2671
O ×1 at 0.2576 0.4650 0.9243
O ×1 at 0.5936 0.8328 0.6798
O ×1 at 0.5881 0.3089 0.8192
O ×1 at 0.4621 0.3737 0.1928
O ×1 at 0.0004 0.7507 0.7543
O ×1 at 0.4150 0.6867 0.1840
O ×1 at 0.0112 0.2459 0.2413
O ×1 at 0.7043 0.8971 0.3417
O ×1 at 0.0141 0.8090 0.9440
O ×1 at 0.1629 0.8334 0.3504
O ×1 at 0.9996 0.1689 0.0503
O ×1 at 0.3013 0.4714 0.3658
O ×1 at 0.6536 0.0191 0.1636
O ×1 at 0.1990 0.3261 0.5477
O ×1 at 0.7016 0.5247 0.6327
O ×1 at 0.8479 0.1652 0.6545
O ×1 at 0.8937 0.0376 0.8343
O ×1 at 0.7601 0.5457 0.0803
O ×1 at 0.1876 0.3919 0.7379
O ×1 at 0.3062 0.1041 0.6613
O ×1 at 0.8062 0.6759 0.4563
Volume 259.2 Å³ per formula unit, formation energy -4189 kJ/mol

### LiMo4P7O24
Space group P1 (No. 1), 72 atoms in the conventional cell
Cell: a = 10.076 Å, b = 10.553 Å, c = 10.807 Å, α = 113.45 °, β = 105.94 °, γ = 106.03 °
Li: neighbours 2 O at 1.90–1.95 Å
Mo: neighbours 6 O at 2.01–2.17 Å, 0 to 1 Mo at 2.53–2.57 Å
P: neighbours 4 O at 1.46–1.64 Å
O: neighbours 1 to 2 P at 1.46–1.64 Å, 0 to 2 Mo at 2.01–2.17 Å, 0 to 1 Li at 1.90–1.95 Å
Volume 455.9 Å³ per formula unit, formation energy -7810 kJ/mol

### Li3Mo4P9O32
Space group Cc (No. 9), 192 atoms in the conventional cell
Cell: a = 20.132 Å, b = 20.183 Å, c = 6.321 Å, β = 90.00 °
Li ×4 at 0.2500 0.2509 0.4227
Li ×4 at 0.4998 0.0002 0.8323
Li ×4 at 0.4999 0.5001 0.1708
Mo ×4 at 0.2283 0.5944 0.3691
Mo ×4 at 0.0937 0.2288 0.1335
Mo ×4 at 0.4060 0.2715 0.1337
Mo ×4 at 0.2714 0.0943 0.8695
P ×4 at 0.0727 0.1957 0.6412
P ×4 at 0.1137 0.0837 0.8988
P ×4 at 0.5828 0.1140 0.6049
P ×4 at 0.9270 0.1957 0.1412
P ×4 at 0.3047 0.9280 0.8620
P ×4 at 0.1951 0.5723 0.8615
P ×4 at 0.4168 0.1140 0.1052
P ×4 at 0.3861 0.5836 0.3987
P ×4 at 0.2498 0.2502 0.9972
O ×4 at 0.3102 0.0014 0.8843
O ×4 at 0.4991 0.3100 0.1170
O ×4 at 0.4663 0.0603 0.0767
O ×4 at 0.3648 0.1212 0.9319
O ×4 at 0.8791 0.1354 0.5725
O ×4 at 0.1348 0.3792 0.9314
O ×4 at 0.2604 0.0957 0.1834
O ×4 at 0.3770 0.9008 0.8214
O ×4 at 0.3172 0.5534 0.3548
O ×4 at 0.0595 0.0345 0.9260
O ×4 at 0.0528 0.3176 0.1495
O ×4 at 0.6913 0.2419 0.6536
O ×4 at 0.2585 0.6905 0.3518
O ×4 at 0.2393 0.5958 0.6829
O ×4 at 0.4469 0.1828 0.1498
O ×4 at 0.1079 0.2181 0.4403
O ×4 at 0.5334 0.0602 0.5765
O ×4 at 0.1896 0.4989 0.8843
O ×4 at 0.1825 0.0533 0.8553
O ×4 at 0.9002 0.1235 0.1826
O ×4 at 0.2821 0.8930 0.0627
O ×4 at 0.4401 0.4659 0.9262
O ×4 at 0.2176 0.3928 0.5621
O ×4 at 0.3083 0.2422 0.1537
O ×4 at 0.5006 0.3099 0.6167
O ×4 at 0.9042 0.2399 0.3206
O ×4 at 0.5955 0.2604 0.3205
O ×4 at 0.1205 0.1355 0.0725
O ×4 at 0.2411 0.8099 0.3526
O ×4 at 0.1227 0.5995 0.8209
O ×4 at 0.5997 0.3767 0.1825
O ×4 at 0.8917 0.2180 0.9404
Volume 642.1 Å³ per formula unit, formation energy -10783 kJ/mol

### Li3MoP2O8
Space group P2_1/c (No. 14), 56 atoms in the conventional cell
Cell: a = 4.956 Å, b = 18.015 Å, c = 7.775 Å, β = 127.04 °
Li ×4 at 0.8626 0.7001 0.6796
Li ×4 at 0.2133 0.8838 0.9970
Li ×4 at 0.4937 0.5586 0.2890
Mo ×4 at 0.6725 0.8738 0.4800
P ×4 at 0.6272 0.2841 0.7982
P ×4 at 0.0189 0.4650 0.2346
O ×4 at 0.6583 0.7980 0.6796
O ×4 at 0.9676 0.3086 0.0067
O ×4 at 0.5546 0.3265 0.6071
O ×4 at 0.6707 0.5578 0.7582
O ×4 at 0.0638 0.0656 0.9299
O ×4 at 0.3327 0.8006 0.2230
O ×4 at 0.6904 0.0635 0.5259
O ×4 at 0.9783 0.4486 0.7672
Volume 138.5 Å³ per formula unit, formation energy -3314 kJ/mol

### LiMo2P3O13
Space group P2_1 (No. 4), 76 atoms in the conventional cell
Cell: a = 6.367 Å, b = 18.726 Å, c = 9.547 Å, β = 105.92 °
Li ×2 at 0.5207 0.9101 0.6332
Li ×2 at 0.6432 0.1155 0.0001
Mo ×2 at 0.5336 0.7879 0.3876
Mo ×2 at 0.8604 0.8214 0.9388
Mo ×2 at 0.6158 0.4948 0.0754
Mo ×2 at 0.9187 0.5350 0.6219
P ×2 at 0.3974 0.8339 0.0332
P ×2 at 0.4602 0.5712 0.7122
P ×2 at 0.2756 0.1961 0.3021
P ×2 at 0.2666 0.1268 0.6908
P ×2 at 0.9259 0.9882 0.0277
P ×2 at 0.9954 0.7529 0.2988
O ×2 at 0.6439 0.4474 0.2286
O ×2 at 0.4424 0.3049 0.0444
O ×2 at 0.4338 0.9143 0.0646
O ×2 at 0.4241 0.7946 0.1760
O ×2 at 0.4928 0.1542 0.2989
O ×2 at 0.2967 0.5152 0.0660
O ×2 at 0.3561 0.2585 0.4018
O ×2 at 0.4744 0.3731 0.5577
O ×2 at 0.4993 0.5581 0.8746
O ×2 at 0.6067 0.5300 0.6408
O ×2 at 0.7677 0.8714 0.7872
O ×2 at 0.5756 0.6769 0.3495
O ×2 at 0.8297 0.7232 0.8512
O ×2 at 0.7702 0.2605 0.6101
O ×2 at 0.6343 0.5981 0.1536
O ×2 at 0.7748 0.0615 0.3751
O ×2 at 0.8729 0.6459 0.6490
O ×2 at 0.0402 0.2706 0.8596
O ×2 at 0.0839 0.0030 0.9353
O ×2 at 0.8074 0.5637 0.4081
O ×2 at 0.0788 0.4102 0.9309
O ×2 at 0.0154 0.5363 0.8388
O ×2 at 0.9190 0.4482 0.5844
O ×2 at 0.8429 0.7916 0.3702
O ×2 at 0.0524 0.1692 0.6939
O ×2 at 0.1699 0.8189 0.9342
Volume 273.7 Å³ per formula unit, formation energy -4192 kJ/mol

### LiMo2P3O12
Space group Cc (No. 9), 72 atoms in the conventional cell
Cell: a = 14.903 Å, b = 8.678 Å, c = 8.652 Å, β = 125.24 °
Li ×4 at 0.2332 0.2214 0.4569
Mo ×4 at 0.1089 0.7505 0.1356
Mo ×4 at 0.3909 0.2502 0.3569
P ×4 at 0.1454 0.3966 0.0377
P ×4 at 0.4995 0.4584 0.7429
P ×4 at 0.8527 0.3957 0.4554
O ×4 at 0.5573 0.4413 0.1794
O ×4 at 0.4380 0.4461 0.2984
O ×4 at 0.8434 0.6536 0.1148
O ×4 at 0.4146 0.3523 0.5807
O ×4 at 0.1578 0.5723 0.0560
O ×4 at 0.3376 0.0705 0.4393
O ×4 at 0.5347 0.8485 0.9965
O ×4 at 0.7617 0.3247 0.2644
O ×4 at 0.1552 0.6508 0.3806
O ×4 at 0.9606 0.3436 0.4906
O ×4 at 0.2330 0.3205 0.2275
O ×4 at 0.5891 0.3567 0.9028
Volume 228.5 Å³ per formula unit, formation energy -3993 kJ/mol

---

Crystal structures of Mo2P2O11 (±10 kJ/mol)

a) Pnma, 207.2 Å³ per formula unit, relative energy 0.0 kJ/mol; a = 12.660 Å, b = 6.305 Å, c = 10.383 Å
   Mo: 6 O at 1.66–2.46 Å
   P: 4 O at 1.48–1.57 Å
   O: 0 to 2 P at 1.48–1.57 Å, 0 to 2 Mo at 1.66–2.46 Å

b) P2_1/m, 194.1 Å³ per formula unit, relative energy 16.7 kJ/mol; a = 7.760 Å, b = 12.496 Å, c = 8.396 Å, β = 107.5 °
   Mo: 6 O at 1.66–2.15 Å
   P: 4 O at 1.49–1.56 Å
   O: 0 to 1 P at 1.49–1.56 Å, 1 to 2 Mo at 1.66–2.15 Å

c) P2_1/m, 202.5 Å³ per formula unit, relative energy 1.7 kJ/mol; a = 7.368 Å, b = 6.331 Å, c = 8.987 Å, β = 105.0 °
   Mo: 6 O at 1.65–2.22 Å
   P: 4 O at 1.49–1.58 Å
   O: 1 to 2 Mo at 1.65–2.22 Å, 0 to 1 P at 1.49–1.58 Å

d) P1, 192.1 Å³ per formula unit, relative energy 110.2 kJ/mol; a = 5.076 Å, b = 6.065 Å, c = 6.272 Å, α = 88.4 °, β = 84.8 °, γ = 87.9 °
   Mo: 5 to 6 O at 1.66–2.22 Å
   P: 4 O at 1.49–1.59 Å
   O: 1 Mo at 1.66–2.22 Å, 0 to 1 P at 1.49–1.59 Å

---

Relaxed crystal structures (±0.05 eV/atom)

MgMo2P2O10
Space group Cm (No. 8), 30 atoms in the conventional cell
Cell: a = 9.537 Å, b = 9.200 Å, c = 3.915 Å, β = 93.47 °
Mg ×2 at 0.4717 0.5000 0.9763; neighbours 6 O at 1.98–2.58 Å
Mo ×2 at 0.2443 0.0000 0.6875; neighbours 6 O at 1.90–2.12 Å
Mo ×2 at 0.7227 0.0000 0.3165; neighbours 6 O at 1.91–2.12 Å
P ×4 at 0.4839 0.2464 0.5006; neighbours 4 O at 1.51–1.55 Å
O ×4 at 0.3906 0.1569 0.7161; neighbours 1 P at 1.51 Å, 1 Mo at 2.01 Å
O ×4 at 0.5760 0.6487 0.7290; neighbours 1 P at 1.55 Å, 1 Mg at 1.98 Å, 1 Mo at 2.12 Å
O ×2 at 0.7413 0.0000 0.8059; neighbours 2 Mo at 1.91–2.02 Å, 1 Mg at 2.26 Å
O ×2 at 0.2317 0.0000 0.2012; neighbours 2 Mo at 1.90–2.02 Å, 1 Mg at 2.58 Å
O ×4 at 0.3912 0.6488 0.2744; neighbours 1 P at 1.55 Å, 1 Mg at 1.98 Å, 1 Mo at 2.12 Å
O ×4 at 0.5774 0.1568 0.2863; neighbours 1 P at 1.51 Å, 1 Mo at 2.00 Å
Volume 171.4 Å³ per formula unit, formation energy -2.282 eV/atom

Zr2CoPt
Space group Amm2 (No. 38), 8 atoms in the conventional cell
Cell: a = 4.204 Å, b = 3.334 Å, c = 10.042 Å
Zr ×2 at 0.0000 0.0000 0.3978; neighbours 3 Co at 2.62–2.92 Å, 4 Pt at 2.76 Å, 10 Zr at 3.33–4.20 Å
Zr ×2 at 0.5000 0.5000 0.6100; neighbours 4 Co at 2.73 Å, 3 Pt at 2.78–2.80 Å, 10 Zr at 3.33–4.20 Å
Co ×2 at 0.0000 0.0000 0.6588; neighbours 7 Zr at 2.62–2.92 Å, 2 Pt at 2.74 Å, 2 Co at 3.33 Å
Pt ×2 at 0.5000 0.5000 0.3335; neighbours 2 Co at 2.74 Å, 7 Zr at 2.76–2.80 Å, 2 Pt at 3.33 Å
Volume 70.4 Å³ per formula unit, formation energy -0.711 eV/atom

AgCrHfS4
Space group P2/m (No. 10), 14 atoms in the conventional cell
Cell: a = 6.078 Å, b = 3.578 Å, c = 12.757 Å, β = 90.37 °
Hf ×2 at 0.5076 0.5000 0.7478; neighbours 6 S at 2.50–2.56 Å
Cr ×2 at 0.9725 0.0000 0.2460; neighbours 6 S at 2.43–2.47 Å
Ag ×1 at 0.5000 0.5000 0.0000; neighbours 6 S at 2.64–2.80 Å
Ag ×1 at 0.0000 0.0000 0.5000; neighbours 6 S at 2.69–2.72 Å
S ×2 at 0.8255 0.5000 0.1380; neighbours 2 Cr at 2.43 Å, 1 Hf at 2.50 Å, 1 Ag at 2.64 Å
S ×2 at 0.3447 0.0000 0.6337; neighbours 1 Cr at 2.47 Å, 2 Hf at 2.51 Å, 1 Ag at 2.69 Å
S ×2 at 0.3029 0.0000 0.1400; neighbours 1 Cr at 2.43 Å, 2 Hf at 2.56 Å, 2 Ag at 2.80 Å
S ×2 at 0.8673 0.5000 0.6477; neighbours 2 Cr at 2.44 Å, 1 Hf at 2.54 Å, 2 Ag at 2.72 Å
Volume 138.7 Å³ per formula unit, formation energy -1.112 eV/atom

SnH14C4N2Cl4
Space group P2_1/c (No. 14), 50 atoms in the conventional cell
Cell: a = 6.248 Å, b = 7.999 Å, c = 11.934 Å, β = 109.94 °
Sn ×2 at 0.0000 0.0000 0.5000; neighbours 2 N at 2.21 Å, 4 Cl at 2.41 Å
H ×4 at 0.3903 0.1353 0.5208; neighbours 1 N at 1.02 Å
H ×4 at 0.5928 0.2175 0.7151; neighbours 1 C at 1.09 Å
H ×4 at 0.4708 0.0166 0.7140; neighbours 1 C at 1.09 Å
H ×4 at 0.3402 0.1953 0.7520; neighbours 1 C at 1.09 Å
H ×4 at 0.1469 0.3986 0.5969; neighbours 1 C at 1.09 Å
H ×4 at 0.1479 0.3678 0.4492; neighbours 1 C at 1.09 Å
H ×4 at 0.4052 0.4185 0.5663; neighbours 1 C at 1.09 Å
C ×4 at 0.4338 0.1487 0.6966; neighbours 3 H at 1.09 Å, 1 N at 1.48 Å
C ×4 at 0.2440 0.3515 0.5434; neighbours 3 H at 1.09 Å, 1 N at 1.48 Å
N ×4 at 0.2927 0.1719 0.5699; neighbours 1 H at 1.02 Å, 2 C at 1.48 Å, 1 Sn at 2.21 Å
Cl ×4 at 0.9873 0.9329 0.6943; neighbours 1 Sn at 2.41 Å
Cl ×4 at 0.2772 0.7806 0.5188; neighbours 1 Sn at 2.42 Å
Volume 280.3 Å³ per formula unit, formation energy -0.433 eV/atom